## Crystal structures (computed, machine-learned potential, ±0.05 eV/atom)

MnC5ClO5
Space group Pnma (No. 62), 48 atoms in the conventional cell
Cell: a = 11.258 Å, b = 11.188 Å, c = 5.807 Å
Mn ×4 at 0.1214 0.2500 0.9483; neighbours 5 C at 1.81–1.89 Å, 1 Cl at 2.37 Å
C ×8 at 0.7206 0.1309 0.4262; neighbours 1 O at 1.13 Å, 1 Mn at 1.89 Å
C ×8 at 0.4707 0.8707 0.3115; neighbours 1 O at 1.13 Å, 1 Mn at 1.88 Å
C ×4 at 0.4727 0.7500 0.7003; neighbours 1 O at 1.14 Å, 1 Mn at 1.81 Å
Cl ×4 at 0.7452 0.2500 0.8820; neighbours 1 Mn at 2.37 Å
O ×8 at 0.2793 0.0581 0.1475; neighbours 1 C at 1.13 Å
O ×8 at 0.9754 0.0530 0.7363; neighbours 1 C at 1.13 Å
O ×4 at 0.9663 0.2500 0.3579; neighbours 1 C at 1.14 Å
Volume 182.8 Å³ per formula unit, formation energy -0.878 eV/atom

---

Mg14YFe
Space group P-6m2 (No. 187), 16 atoms in the conventional cell
Cell: a = 6.412 Å, c = 10.130 Å
Y ×1 at 0.6667 0.3333 0.0000; neighbours 12 Mg at 3.21–3.22 Å
Mg ×3 at 0.6803 0.8402 0.0000; neighbours 10 Mg at 3.07–3.34 Å, 2 Y at 3.21 Å
Mg ×3 at 0.6601 0.8300 0.5000; neighbours 10 Mg at 3.05–3.27 Å, 2 Fe at 3.21 Å
Mg ×6 at 0.8288 0.1712 0.2640; neighbours 1 Fe at 2.99 Å, 10 Mg at 3.05–3.29 Å, 1 Y at 3.22 Å
Mg ×2 at 0.3333 0.6667 0.2383; neighbours 12 Mg at 3.09–3.22 Å
Fe ×1 at 0.6667 0.3333 0.5000; neighbours 12 Mg at 2.99–3.21 Å
Volume 360.6 Å³ per formula unit, formation energy 0.076 eV/atom

---

SrMg
Space group Cm (No. 8), 12 atoms in the conventional cell
Cell: a = 13.709 Å, b = 4.146 Å, c = 8.122 Å, β = 106.92 °
Sr ×2 at 0.8898 0.5000 0.2397; neighbours 6 Mg at 3.51–4.10 Å, 7 Sr at 3.80–4.15 Å
Sr ×2 at 0.6795 0.0000 0.3927; neighbours 7 Sr at 3.80–4.28 Å, 6 Mg at 3.82–3.87 Å
Sr ×2 at 0.6932 0.0000 0.8724; neighbours 7 Mg at 3.55–4.13 Å, 6 Sr at 3.85–4.28 Å
Mg ×2 at 0.5170 0.5000 0.0080; neighbours 3 Mg at 3.24–3.36 Å, 6 Sr at 3.58–3.87 Å
Mg ×2 at 0.5079 0.5000 0.5904; neighbours 3 Mg at 3.15–3.36 Å, 6 Sr at 3.51–3.82 Å
Mg ×2 at 0.8787 0.5000 0.7301; neighbours 4 Mg at 3.15–3.24 Å, 7 Sr at 3.72–4.13 Å
Volume 73.6 Å³ per formula unit, formation energy 0.003 eV/atom

---

Li4Co3Mn3O12
Space group P-1 (No. 2), 22 atoms in the conventional cell
Cell: a = 5.632 Å, b = 5.810 Å, c = 6.456 Å, α = 74.40 °, β = 76.90 °, γ = 87.73 °
Li ×2 at 0.1961 0.6551 0.8498; neighbours 6 O at 1.95–2.35 Å
Li ×1 at 0.5000 0.0000 0.5000; neighbours 6 O at 2.02–2.15 Å
Li ×1 at 0.0000 0.0000 0.5000; neighbours 6 O at 2.05–2.21 Å
Mn ×2 at 0.6626 0.1666 0.8321; neighbours 6 O at 1.88–1.93 Å
Mn ×1 at 0.0000 0.5000 0.5000; neighbours 6 O at 1.90–2.12 Å
Co ×2 at 0.1645 0.1676 0.8374; neighbours 6 O at 1.90–1.92 Å
Co ×1 at 0.5000 0.5000 0.5000; neighbours 6 O at 1.90–1.93 Å
O ×2 at 0.4146 0.9371 0.8530; neighbours 1 Co at 1.91 Å, 2 Mn at 1.91–1.93 Å, 2 Li at 2.09–2.15 Å
O ×2 at 0.9217 0.9437 0.8456; neighbours 2 Co at 1.91–1.92 Å, 1 Mn at 1.91 Å, 2 Li at 2.11–2.23 Å
O ×2 at 0.2689 0.7535 0.4812; neighbours 2 Mn at 1.90–2.12 Å, 1 Co at 1.92 Å, 3 Li at 2.02–2.24 Å
O ×2 at 0.7514 0.7288 0.4756; neighbours 1 Mn at 1.90 Å, 2 Co at 1.90–1.93 Å, 2 Li at 2.09–2.21 Å
O ×2 at 0.5864 0.6083 0.1869; neighbours 1 Mn at 1.88 Å, 2 Co at 1.90 Å, 1 Li at 1.95 Å
O ×2 at 0.0926 0.6109 0.1759; neighbours 1 Co at 1.90 Å, 2 Mn at 1.91–1.97 Å, 2 Li at 2.00–2.35 Å
Volume 198.1 Å³ per formula unit, formation energy -1.855 eV/atom

---

Mg2PmLu
Space group Fm-3m (No. 225), 16 atoms in the conventional cell
Cell: a = 7.542 Å
Pm ×4 at 0.5000 0.0000 0.5000; neighbours 8 Mg at 3.27 Å, 6 Lu at 3.77 Å
Lu ×4 at 0.5000 0.5000 0.5000; neighbours 8 Mg at 3.27 Å, 6 Pm at 3.77 Å
Mg ×8 at 0.2500 0.2500 0.2500; neighbours 4 Lu at 3.27 Å, 4 Pm at 3.27 Å
Volume 107.2 Å³ per formula unit, formation energy -0.097 eV/atom

---

KMo2P3O13
Space group P2_1/c (No. 14), 76 atoms in the conventional cell
Cell: a = 9.656 Å, b = 18.557 Å, c = 6.389 Å, β = 106.40 °
K ×4 at 0.1625 0.3620 0.9863; neighbours 9 O at 2.79–3.54 Å
Mo ×4 at 0.4368 0.3369 0.6275; neighbours 6 O at 1.68–2.13 Å
Mo ×4 at 0.8815 0.1270 0.8148; neighbours 6 O at 1.66–2.17 Å
P ×4 at 0.5335 0.1716 0.6692; neighbours 4 O at 1.52 Å
P ×4 at 0.2038 0.9091 0.7298; neighbours 4 O at 1.49–1.60 Å
P ×4 at 0.1940 0.0366 0.9898; neighbours 4 O at 1.50–1.60 Å
O ×4 at 0.0952 0.1000 0.9031; neighbours 1 P at 1.52 Å, 1 Mo at 2.04 Å, 1 K at 3.00 Å
O ×4 at 0.3452 0.4355 0.5917; neighbours 1 P at 1.51 Å, 1 Mo at 2.02 Å
O ×4 at 0.1957 0.9939 0.7726; neighbours 2 P at 1.60 Å, 1 K at 3.20 Å
O ×4 at 0.6697 0.1261 0.7281; neighbours 1 P at 1.52 Å, 1 Mo at 1.96 Å
O ×4 at 0.4390 0.3481 0.3170; neighbours 1 P at 1.53 Å, 1 Mo at 2.00 Å, 1 K at 2.91 Å
O ×4 at 0.9169 0.2146 0.8089; neighbours 1 Mo at 1.66 Å
O ×4 at 0.8824 0.0997 0.5082; neighbours 1 P at 1.52 Å, 1 Mo at 2.03 Å, 1 K at 2.84 Å
O ×4 at 0.2893 0.2845 0.5683; neighbours 1 Mo at 1.68 Å, 2 K at 2.97–3.54 Å
O ×4 at 0.6406 0.3895 0.7165; neighbours 1 P at 1.49 Å, 1 Mo at 2.13 Å
O ×4 at 0.8559 0.0121 0.8586; neighbours 1 P at 1.50 Å, 1 Mo at 2.17 Å, 1 K at 3.52 Å
O ×4 at 0.8839 0.1271 0.1352; neighbours 1 P at 1.52 Å, 1 Mo at 2.04 Å, 1 K at 2.98 Å
O ×4 at 0.5735 0.2514 0.6858; neighbours 1 P at 1.52 Å, 1 Mo at 2.03 Å
O ×4 at 0.4399 0.3483 0.9408; neighbours 1 P at 1.53 Å, 1 Mo at 2.00 Å, 1 K at 2.79 Å
Volume 274.6 Å³ per formula unit, formation energy -2.337 eV/atom

---

MgCuAl
Space group R-3m (No. 166), 54 atoms in the conventional cell
Cell: a = 5.200 Å, c = 37.014 Å
Mg ×6 at 0.0000 0.0000 0.2703; neighbours 6 Cu at 2.77–3.02 Å, 6 Al at 3.12 Å, 4 Mg at 3.14–3.30 Å
Mg ×6 at 0.6667 0.3333 0.2950; neighbours 4 Mg at 2.84–3.14 Å, 9 Cu at 2.96–3.07 Å, 3 Al at 3.04 Å
Mg ×6 at 0.6667 0.3333 0.1523; neighbours 9 Al at 3.03 Å, 3 Cu at 3.05 Å, 4 Mg at 3.19–3.30 Å
Al ×18 at 0.1659 0.3318 0.1098; neighbours 2 Cu at 2.53–2.59 Å, 4 Al at 2.59–2.61 Å, 6 Mg at 3.03–3.12 Å
Cu ×6 at 0.3333 0.6667 0.2782; neighbours 3 Al at 2.53 Å, 3 Cu at 2.53 Å, 6 Mg at 3.02–3.07 Å
Cu ×9 at 0.1667 0.3333 0.3333; neighbours 6 Cu at 2.53–2.60 Å, 6 Mg at 2.77–2.96 Å
Cu ×3 at 0.3333 0.6667 0.1667; neighbours 6 Al at 2.59 Å, 6 Mg at 3.05 Å
Volume 48.2 Å³ per formula unit, formation energy -0.107 eV/atom

---

KAlS2O20
Space group Pa-3 (No. 205), 96 atoms in the conventional cell
Cell: a = 10.861 Å
K ×4 at 0.5000 0.5000 0.0000; neighbours 12 O at 2.89–3.17 Å
Al ×4 at 0.0000 0.0000 0.5000; neighbours 6 O at 1.85 Å
S ×8 at 0.3338 0.6662 0.1662; neighbours 4 O at 1.45–1.50 Å
O ×8 at 0.2568 0.7432 0.2432; neighbours 1 S at 1.45 Å
O ×24 at 0.2801 0.5409 0.1434; neighbours 1 S at 1.50 Å, 1 K at 2.89 Å
O ×24 at 0.1927 0.7139 0.4547; neighbours 1 K at 3.17 Å
O ×24 at 0.1506 0.4781 0.9241; neighbours 1 Al at 1.85 Å
Volume 320.3 Å³ per formula unit, formation energy 0.326 eV/atom